# Relaxed crystal structures (calculated, ±0.7 kcal/mol per atom)

Na3CrCPO7
Space group P2_1/m (No. 11), 26 atoms in the conventional cell
Cell: a = 5.251 Å, b = 6.465 Å, c = 8.964 Å, β = 90.97 °
Na ×2 at 0.0000 0.0000 0.0000; neighbours 6 O at 2.32–2.37 Å
Na ×2 at 0.4393 0.7500 0.1690; neighbours 5 O at 2.24–2.57 Å
Na ×2 at 0.5000 0.0000 0.5000; neighbours 6 O at 2.26–2.56 Å
Cr ×2 at 0.0387 0.2500 0.2890; neighbours 5 O at 2.04–2.30 Å
P ×2 at 0.9857 0.7500 0.3494; neighbours 4 O at 1.52–1.55 Å
C ×2 at 0.5031 0.2500 0.1422; neighbours 3 O at 1.28–1.29 Å
O ×2 at 0.3230 0.2500 0.0428; neighbours 1 C at 1.29 Å, 3 Na at 2.29–2.37 Å
O ×2 at 0.7377 0.2500 0.1003; neighbours 1 C at 1.29 Å, 1 Cr at 2.30 Å, 3 Na at 2.32–2.57 Å
O ×4 at 0.0706 0.5607 0.2562; neighbours 1 P at 1.55 Å, 1 Cr at 2.04 Å, 2 Na at 2.35–2.43 Å
O ×2 at 0.4495 0.2500 0.2807; neighbours 1 C at 1.28 Å, 1 Cr at 2.16 Å, 2 Na at 2.56 Å
O ×2 at 0.6993 0.7500 0.3698; neighbours 1 P at 1.52 Å, 3 Na at 2.24–2.26 Å
O ×2 at 0.1321 0.7500 0.4989; neighbours 1 P at 1.53 Å, 1 Cr at 2.12 Å, 2 Na at 2.52 Å
Volume 152.1 Å³ per formula unit, formation energy -662 kcal/mol

Na5Cr2C4PO16
Space group C2/c (No. 15), 112 atoms in the conventional cell
Cell: a = 13.579 Å, b = 13.513 Å, c = 9.613 Å, β = 134.33 °
Na ×8 at 0.1267 0.4286 0.6458; neighbours 6 O at 2.25–3.04 Å
Na ×8 at 0.2621 0.1829 0.6692; neighbours 8 O at 2.33–3.00 Å
Na ×4 at 0.0000 0.1619 0.2500; neighbours 6 O at 2.29–2.46 Å
Cr ×4 at 0.0000 0.0000 0.5000; neighbours 6 O at 1.97 Å
Cr ×4 at 0.2500 0.2500 0.0000; neighbours 6 O at 1.97–1.99 Å
P ×4 at 0.0000 0.3714 0.2500; neighbours 4 O at 1.53–1.55 Å
C ×8 at 0.3261 0.4630 0.0801; neighbours 3 O at 1.27–1.29 Å
C ×8 at 0.5011 0.2864 0.0762; neighbours 3 O at 1.28 Å
O ×8 at 0.0466 0.1417 0.5459; neighbours 1 C at 1.29 Å, 1 Cr at 1.97 Å, 2 Na at 2.33–2.46 Å
O ×8 at 0.3710 0.2730 0.9569; neighbours 1 C at 1.28 Å, 1 Cr at 1.98 Å, 1 Na at 2.37 Å
O ×8 at 0.3395 0.4767 0.9619; neighbours 1 C at 1.28 Å, 1 Cr at 1.97 Å, 2 Na at 2.39–2.97 Å
O ×8 at 0.2449 0.1089 0.9438; neighbours 1 C at 1.27 Å, 1 Cr at 1.97 Å, 2 Na at 2.98–3.04 Å
O ×8 at 0.0556 0.4331 0.1839; neighbours 1 P at 1.53 Å, 3 Na at 2.25–2.39 Å
O ×8 at 0.8823 0.3038 0.0792; neighbours 1 P at 1.55 Å, 4 Na at 2.29–2.68 Å
O ×8 at 0.5860 0.2278 0.2188; neighbours 1 C at 1.28 Å, 1 Cr at 1.99 Å, 2 Na at 2.41–3.00 Å
O ×8 at 0.3812 0.5252 0.2194; neighbours 1 C at 1.29 Å, 1 Cr at 1.98 Å, 1 Na at 2.33 Å
Volume 315.4 Å³ per formula unit, formation energy -1303 kcal/mol


# Relaxed crystal structures (±0.03 eV/atom)

Na4Cr2C4PO16
Space group P-1 (No. 2), 54 atoms in the conventional cell
Cell: a = 9.523 Å, b = 9.551 Å, c = 9.602 Å, α = 119.57 °, β = 90.62 °, γ = 119.00 °
Na ×2 at 0.4011 0.1270 0.0680; neighbours 8 O at 2.25–2.95 Å
Na ×2 at 0.4257 0.8482 0.5600; neighbours 6 O at 2.27–2.73 Å
Na ×2 at 0.2694 0.3423 0.9080; neighbours 6 O at 2.23–2.62 Å
Na ×2 at 0.0497 0.6082 0.2093; neighbours 6 O at 2.29–2.89 Å
Cr ×1 at 0.5000 0.5000 0.5000; neighbours 6 O at 1.95–1.98 Å
Cr ×1 at 0.0000 0.0000 0.5000; neighbours 6 O at 1.95–1.97 Å
Cr ×1 at 0.0000 0.0000 0.0000; neighbours 6 O at 1.98–1.99 Å
Cr ×1 at 0.0000 0.5000 0.5000; neighbours 6 O at 1.96–1.99 Å
P ×2 at 0.3644 0.7430 0.1338; neighbours 4 O at 1.50–1.56 Å
C ×2 at 0.1364 0.9179 0.7110; neighbours 3 O at 1.27 Å
C ×2 at 0.2071 0.4166 0.2805; neighbours 3 O at 1.27 Å
C ×2 at 0.7805 0.5740 0.3606; neighbours 3 O at 1.28–1.29 Å
C ×2 at 0.7849 0.9255 0.7061; neighbours 3 O at 1.27–1.30 Å
O ×2 at 0.1418 0.9471 0.8574; neighbours 1 C at 1.29 Å, 1 Cr at 1.99 Å, 1 Na at 2.34 Å
O ×2 at 0.5043 0.7048 0.0869; neighbours 1 P at 1.56 Å, 3 Na at 2.41–2.57 Å
O ×2 at 0.1284 0.0324 0.6848; neighbours 1 C at 1.27 Å, 1 Cr at 1.95 Å, 1 Na at 2.23 Å
O ×2 at 0.3478 0.5322 0.4009; neighbours 1 C at 1.27 Å, 1 Cr at 1.95 Å, 1 Na at 2.29 Å
O ×2 at 0.8124 0.4603 0.3640; neighbours 1 C at 1.28 Å, 1 Cr at 1.96 Å, 1 Na at 2.89 Å
O ×2 at 0.1886 0.2801 0.1348; neighbours 1 C at 1.29 Å, 1 Cr at 1.98 Å, 2 Na at 2.56–2.94 Å
O ×2 at 0.4375 0.9098 0.1061; neighbours 1 P at 1.56 Å, 3 Na at 2.30–2.64 Å
O ×2 at 0.3705 0.8215 0.3149; neighbours 1 P at 1.50 Å, 3 Na at 2.27–2.52 Å
O ×2 at 0.1044 0.2834 0.6438; neighbours 1 C at 1.29 Å, 1 Cr at 1.97 Å, 2 Na at 2.30–2.62 Å
O ×2 at 0.8979 0.0378 0.8523; neighbours 1 C at 1.28 Å, 1 Cr at 1.98 Å, 1 Na at 2.84 Å
O ×2 at 0.0872 0.4425 0.3045; neighbours 1 C at 1.28 Å, 1 Cr at 1.99 Å, 1 Na at 2.33 Å
O ×2 at 0.1912 0.5644 0.0104; neighbours 1 P at 1.51 Å, 3 Na at 2.29–2.35 Å
O ×2 at 0.6324 0.5406 0.3507; neighbours 1 C at 1.28 Å, 1 Cr at 1.98 Å, 1 Na at 2.95 Å
O ×2 at 0.8119 0.9569 0.5921; neighbours 1 C at 1.27 Å, 1 Cr at 1.96 Å
O ×2 at 0.1454 0.7803 0.5944; neighbours 1 C at 1.28 Å, 1 Cr at 1.97 Å, 1 Na at 2.49 Å
O ×2 at 0.3644 0.2155 0.3222; neighbours 1 C at 1.30 Å, 1 Cr at 1.98 Å, 2 Na at 2.25–2.73 Å
Volume 313.7 Å³ per formula unit, formation energy -1.918 eV/atom

Na2CrCSO7
Space group P2_1/m (No. 11), 24 atoms in the conventional cell
Cell: a = 5.077 Å, b = 7.098 Å, c = 8.719 Å, β = 91.89 °
Na ×4 at 0.7352 0.0003 0.2890; neighbours 6 O at 2.26–2.80 Å
Cr ×2 at 0.7201 0.2500 0.8633; neighbours 6 O at 2.04–2.38 Å
C ×2 at 0.2186 0.7500 0.4137; neighbours 3 O at 1.25–1.31 Å
S ×2 at 0.2252 0.2500 0.0957; neighbours 4 O at 1.46–1.50 Å
O ×2 at 0.8138 0.2500 0.4453; neighbours 1 C at 1.25 Å, 2 Na at 2.26 Å
O ×2 at 0.4488 0.7500 0.3522; neighbours 1 C at 1.30 Å, 1 Cr at 2.04 Å, 2 Na at 2.37 Å
O ×2 at 0.0226 0.7500 0.3123; neighbours 1 C at 1.31 Å, 1 Cr at 2.05 Å, 2 Na at 2.30 Å
O ×2 at 0.6604 0.7500 0.0591; neighbours 1 S at 1.49 Å, 1 Cr at 2.07 Å, 2 Na at 2.70 Å
O ×2 at 0.9316 0.2500 0.0727; neighbours 1 S at 1.50 Å, 1 Cr at 2.09 Å, 2 Na at 2.80 Å
O ×4 at 0.3073 0.0807 0.1791; neighbours 1 S at 1.46 Å, 1 Cr at 2.38 Å, 1 Na at 2.41 Å
Volume 157.0 Å³ per formula unit, formation energy -1.871 eV/atom